# Relaxed crystal structures (computed, from a machine-learned potential, ±1.2 kcal/mol per atom)

MnP
Space group Pnma (No. 62), 8 atoms in the conventional cell
Cell: a = 5.228 Å, b = 3.177 Å, c = 5.839 Å
Mn ×4 at 0.5043 0.7500 0.6946
P ×4 at 0.6870 0.7500 0.0706
Volume 24.2 Å³ per formula unit, formation energy -27 kcal/mol

MgCo2NiO6
Space group P-1 (No. 2), 10 atoms in the conventional cell
Cell: a = 2.841 Å, b = 5.783 Å, c = 6.314 Å, α = 104.46 °, β = 102.88 °, γ = 90.40 °
Mg ×1 at 0.0000 0.0000 0.5000
Co ×2 at 0.6700 0.8232 0.8434
Ni ×1 at 0.0000 0.5000 0.5000
O ×2 at 0.1532 0.6104 0.8157
O ×2 at 0.4922 0.2515 0.4769
O ×2 at 0.8268 0.9551 0.1559
Volume 97.7 Å³ per formula unit, formation energy -335 kcal/mol

Ho10Ti6O27
Space group Cm (No. 8), 86 atoms in the conventional cell
Cell: a = 12.671 Å, b = 7.184 Å, c = 12.430 Å, β = 110.86 °
Ho ×2 at 0.0180 0.5000 0.0054
Ho ×2 at 0.7474 0.0000 0.7654
Ho ×4 at 0.5060 0.7530 0.7461
Ho ×2 at 0.2478 0.0000 0.2309
Ho ×2 at 0.5140 0.0000 0.4967
Ho ×4 at 0.5191 0.2486 0.2656
Ho ×2 at 0.7586 0.5000 0.7248
Ho ×2 at 0.4793 0.5000 0.0082
Ti ×4 at 0.7504 0.2617 0.9930
Ti ×4 at 0.2606 0.7442 0.5043
Ti ×2 at 0.2467 0.5000 0.2451
Ti ×2 at 0.5005 0.5000 0.4944
O ×4 at 0.8184 0.7898 0.6833
O ×2 at 0.7811 0.0000 0.9583
O ×4 at 0.5651 0.2770 0.9395
O ×4 at 0.4128 0.7274 0.5237
O ×2 at 0.4398 0.0000 0.8147
O ×2 at 0.7717 0.5000 0.5439
O ×4 at 0.2414 0.6850 0.1416
O ×2 at 0.5620 0.5000 0.6597
O ×4 at 0.7106 0.7127 0.8336
O ×2 at 0.5702 0.0000 0.6831
O ×4 at 0.5840 0.7014 0.4629
O ×2 at 0.4308 0.0000 0.3103
O ×4 at 0.4122 0.2210 0.0545
O ×2 at 0.4090 0.5000 0.3258
O ×2 at 0.6975 0.0000 0.5038
O ×2 at 0.5839 0.0000 0.2029
O ×2 at 0.5630 0.5000 0.1881
O ×4 at 0.2193 0.7500 0.3401
O ×2 at 0.2417 0.0000 0.0497
Volume 528.7 Å³ per formula unit, formation energy -3607 kcal/mol

Zr14As9
Space group Pnnm (No. 58), 92 atoms in the conventional cell
Cell: a = 17.075 Å, b = 28.170 Å, c = 3.755 Å
Zr ×2 at 0.5000 0.0000 0.5000
Zr ×2 at 0.5000 0.5000 0.0000
Zr ×4 at 0.5489 0.9206 0.0000
Zr ×4 at 0.5976 0.3943 0.0000
Zr ×4 at 0.6173 0.7442 0.0000
Zr ×4 at 0.6357 0.0297 0.0000
Zr ×4 at 0.6388 0.1473 0.0000
Zr ×4 at 0.6993 0.5080 0.0000
Zr ×4 at 0.7032 0.6413 0.0000
Zr ×4 at 0.7475 0.9154 0.0000
Zr ×4 at 0.7676 0.3106 0.0000
Zr ×4 at 0.8323 0.7367 0.0000
Zr ×4 at 0.9328 0.0747 0.0000
Zr ×4 at 0.9811 0.3239 0.0000
Zr ×4 at 0.9864 0.8021 0.0000
As ×4 at 0.6333 0.8428 0.0000
As ×4 at 0.8416 0.8338 0.0000
As ×4 at 0.5505 0.6441 0.0000
As ×4 at 0.7696 0.0765 0.0000
As ×4 at 0.7754 0.2127 0.0000
As ×4 at 0.5481 0.2325 0.0000
As ×4 at 0.9339 0.5913 0.0000
As ×4 at 0.8454 0.4601 0.0000
As ×4 at 0.8975 0.9662 0.0000
Volume 451.5 Å³ per formula unit, formation energy -636 kcal/mol

Li3NbS4
Space group Pbca (No. 61), 64 atoms in the conventional cell
Cell: a = 9.975 Å, b = 12.144 Å, c = 11.355 Å
Li ×8 at 0.1477 0.8813 0.5899
Li ×8 at 0.5017 0.9043 0.5975
Li ×8 at 0.1589 0.1297 0.6577
Nb ×8 at 0.8404 0.8811 0.6164
S ×8 at 0.4682 0.7261 0.5011
S ×8 at 0.2009 0.5214 0.5078
S ×8 at 0.9823 0.9957 0.7124
S ×8 at 0.7789 0.2745 0.7401
Volume 171.9 Å³ per formula unit, formation energy -227 kcal/mol

MgW2Cl4O4
Space group P1 (No. 1), 11 atoms in the conventional cell
Cell: a = 3.786 Å, b = 7.527 Å, c = 7.923 Å, α = 76.60 °, β = 76.31 °, γ = 89.98 °
Mg ×1 at 0.2245 0.8111 0.5195
W ×1 at 0.9630 0.4504 0.0182
W ×1 at 0.9887 0.9599 0.9810
Cl ×1 at 0.1330 0.5145 0.6780
Cl ×1 at 0.8120 0.3814 0.3271
Cl ×1 at 0.1485 0.0535 0.6589
Cl ×1 at 0.8194 0.8724 0.3262
O ×1 at 0.4693 0.4526 0.0108
O ×1 at 0.4863 0.9583 0.9842
O ×1 at 0.9803 0.7066 0.9929
O ×1 at 0.9750 0.2037 0.0032
Volume 213.0 Å³ per formula unit, formation energy -451 kcal/mol

* * *

# Relaxed crystal structures (±5 kJ/mol per atom)

Dy2FeSi4
Space group Amm2 (No. 38), 14 atoms in the conventional cell
Cell: a = 3.991 Å, b = 4.028 Å, c = 15.863 Å
Dy ×2 at 0.0000 0.5000 0.1081; neighbours 2 Fe at 3.01 Å, 11 Si at 3.03–3.16 Å, 6 Dy at 3.99–4.03 Å
Dy ×2 at 0.5000 0.0000 0.3897; neighbours 2 Fe at 2.99 Å, 11 Si at 3.06–3.14 Å, 6 Dy at 3.99–4.03 Å
Fe ×2 at 0.0000 0.0000 0.2491; neighbours 4 Si at 2.19–2.22 Å, 4 Dy at 2.99–3.01 Å
Si ×2 at 0.0000 0.5000 0.3076; neighbours 2 Fe at 2.22 Å, 1 Si at 2.44 Å, 5 Dy at 3.12–3.16 Å
Si ×2 at 0.5000 0.0000 0.1926; neighbours 2 Fe at 2.19 Å, 1 Si at 2.40 Å, 5 Dy at 3.13 Å
Si ×2 at 0.0000 0.5000 0.4614; neighbours 3 Si at 2.37–2.44 Å, 6 Dy at 3.06–3.08 Å
Si ×2 at 0.5000 0.0000 0.0416; neighbours 3 Si at 2.37–2.40 Å, 6 Dy at 3.03–3.14 Å
Volume 127.5 Å³ per formula unit, formation energy -344 kJ/mol

Ag2Cr3TaS8
Space group Pmc2_1 (No. 26), 28 atoms in the conventional cell
Cell: a = 3.469 Å, b = 11.917 Å, c = 11.888 Å
Ta ×2 at 0.5000 0.4599 0.8361; neighbours 6 S at 2.40–2.51 Å
Cr ×2 at 0.5000 0.8360 0.8993; neighbours 6 S at 2.35–2.57 Å
Cr ×2 at 0.0000 0.6780 0.0984; neighbours 6 S at 2.36–2.51 Å
Cr ×2 at 0.0000 0.0447 0.1609; neighbours 6 S at 2.38–2.55 Å
Ag ×2 at 0.0000 0.1465 0.8844; neighbours 7 S at 2.65–3.01 Å
Ag ×2 at 0.5000 0.3244 0.1399; neighbours 7 S at 2.53–2.96 Å
S ×2 at 0.0000 0.3710 0.9436; neighbours 2 Ta at 2.40 Å, 3 Ag at 2.77–2.96 Å
S ×2 at 0.5000 0.1303 0.0539; neighbours 2 Cr at 2.38 Å, 3 Ag at 2.53–2.67 Å
S ×2 at 0.5000 0.6292 0.9597; neighbours 3 Cr at 2.46–2.57 Å, 1 Ta at 2.50 Å
S ×2 at 0.0000 0.8700 0.0368; neighbours 4 Cr at 2.40–2.55 Å
S ×2 at 0.5000 0.0056 0.7928; neighbours 3 Cr at 2.39–2.41 Å, 2 Ag at 2.65 Å
S ×2 at 0.0000 0.4904 0.1938; neighbours 2 Ta at 2.49 Å, 1 Cr at 2.51 Å, 2 Ag at 2.71 Å
S ×2 at 0.0000 0.7906 0.7738; neighbours 3 Cr at 2.35–2.38 Å, 2 Ag at 2.72 Å
S ×2 at 0.5000 0.7197 0.2265; neighbours 2 Cr at 2.36 Å, 1 Ta at 2.51 Å, 2 Ag at 3.01 Å
Volume 245.7 Å³ per formula unit, formation energy -925 kJ/mol

CoDy3GaSe7
Space group P6_3 (No. 173), 24 atoms in the conventional cell
Cell: a = 9.953 Å, c = 6.337 Å
Dy ×6 at 0.8441 0.6255 0.6807; neighbours 8 Se at 2.85–3.86 Å
Ga ×2 at 0.3333 0.6667 0.6037; neighbours 4 Se at 2.36–2.39 Å
Co ×2 at 0.0000 0.0000 0.9983; neighbours 6 Se at 2.57–2.68 Å
Se ×6 at 0.5643 0.4810 0.9463; neighbours 1 Ga at 2.39 Å, 3 Dy at 2.88–3.11 Å
Se ×2 at 0.3333 0.6667 0.9767; neighbours 1 Ga at 2.36 Å, 3 Dy at 2.85 Å
Se ×6 at 0.1370 0.8945 0.7624; neighbours 2 Co at 2.57–2.68 Å, 4 Dy at 2.85–3.86 Å
Volume 271.8 Å³ per formula unit, formation energy -1808 kJ/mol
Same arrangement of atoms: Tb3AlFeS7, NiSm3GaS7, BeGd3CrS7, Dy3GaFeSe7